# Relaxed crystal structure (computed, ±0.03 eV per atom)

### RuO2
Space group P4_2/mnm (No. 136), 6 atoms in the conventional cell
Cell: a = 4.459 Å, c = 3.099 Å
Ru ×2 at 0.0000 0.0000 0.5000
O ×4 at 0.3059 0.6941 0.5000
Volume 30.8 Å³ per formula unit, formation energy -3.22 eV per formula unit